Crystal structures (calculated, from a machine-learned potential, ±0.05 eV per atom)

Er2H8S3O16
Space group P-1 (No. 2), 58 atoms in the conventional cell
Cell: a = 6.626 Å, b = 8.926 Å, c = 10.383 Å, α = 94.71 °, β = 107.04 °, γ = 98.98 °
Er ×2 at 0.7387 0.3353 0.6361; neighbours 8 O at 2.30–2.39 Å
Er ×2 at 0.0653 0.8720 0.8300; neighbours 8 O at 2.23–2.91 Å
H ×2 at 0.7088 0.3999 0.3460; neighbours 1 O at 0.96 Å
H ×2 at 0.5186 0.2735 0.3465; neighbours 1 O at 0.97 Å
H ×2 at 0.5248 0.4130 0.8365; neighbours 1 O at 0.97 Å
H ×2 at 0.7007 0.5575 0.8474; neighbours 1 O at 0.97 Å
H ×2 at 0.8111 0.0834 0.4739; neighbours 1 O at 0.97 Å
H ×2 at 0.7108 0.0035 0.5760; neighbours 1 O at 0.97 Å
H ×2 at 0.1702 0.5659 0.8590; neighbours 1 O at 0.98 Å
H ×2 at 0.3879 0.6811 0.9247; neighbours 1 O at 0.98 Å
S ×2 at 0.1543 0.2998 0.4762; neighbours 4 O at 1.45–1.49 Å
S ×2 at 0.8504 0.7232 0.0863; neighbours 4 O at 1.46–1.48 Å
S ×2 at 0.6088 0.0119 0.8143; neighbours 4 O at 1.45–1.49 Å
O ×2 at 0.9821 0.8490 0.5967; neighbours 1 S at 1.49 Å, 1 Er at 2.31 Å
O ×2 at 0.0610 0.3638 0.5743; neighbours 1 S at 1.46 Å, 1 Er at 2.39 Å
O ×2 at 0.3695 0.2758 0.5448; neighbours 1 S at 1.45 Å, 1 Er at 2.31 Å
O ×2 at 0.1570 0.3981 0.3674; neighbours 1 S at 1.49 Å, 2 Er at 2.38–2.91 Å
O ×2 at 0.9734 0.6152 0.1616; neighbours 1 S at 1.48 Å, 1 Er at 2.34 Å
O ×2 at 0.8936 0.7281 0.9542; neighbours 1 S at 1.48 Å, 1 Er at 2.30 Å
O ×2 at 0.6213 0.6679 0.0589; neighbours 1 S at 1.46 Å
O ×2 at 0.9250 0.8736 0.1692; neighbours 1 S at 1.46 Å, 1 Er at 2.26 Å
O ×2 at 0.7014 0.9023 0.7422; neighbours 1 S at 1.49 Å, 1 Er at 2.38 Å
O ×2 at 0.6288 0.1591 0.7643; neighbours 1 S at 1.45 Å, 1 Er at 2.31 Å
O ×2 at 0.3837 0.9466 0.7910; neighbours 1 S at 1.45 Å, 1 Er at 2.27 Å
O ×2 at 0.7296 0.0292 0.9596; neighbours 1 S at 1.47 Å, 1 Er at 2.23 Å
O ×2 at 0.6377 0.3506 0.4044; neighbours 2 H at 0.96 Å, 1 Er at 2.32 Å
O ×2 at 0.6084 0.4689 0.7865; neighbours 2 H at 0.97 Å, 1 Er at 2.33 Å
O ×2 at 0.7194 0.0937 0.5308; neighbours 2 H at 0.97 Å, 1 Er at 2.30 Å
O ×2 at 0.2471 0.6678 0.8560; neighbours 2 H at 0.98 Å, 1 Er at 2.33 Å
Volume 287.3 Å³ per formula unit, formation energy -55.34 eV per formula unit

---

Na2Ba6Mn2Ru2O17
Space group P6_3/mmc (No. 194), 58 atoms in the conventional cell
Cell: a = 5.793 Å, c = 29.573 Å
Ba ×4 at 0.6667 0.3333 0.6790; neighbours 12 O at 2.76–3.50 Å
Ba ×4 at 0.6667 0.3333 0.0926; neighbours 10 O at 2.61–2.95 Å
Ba ×2 at 0.0000 0.0000 0.5000; neighbours 12 O at 2.79–3.35 Å
Ba ×2 at 0.0000 0.0000 0.7500; neighbours 12 O at 2.90–2.95 Å
Na ×4 at 0.0000 0.0000 0.6245; neighbours 6 O at 2.22–2.32 Å
Mn ×4 at 0.6667 0.3333 0.5522; neighbours 4 O at 1.67–1.70 Å
Ru ×4 at 0.6667 0.3333 0.2042; neighbours 6 O at 1.87–2.05 Å, 1 Ru at 2.71 Å
O ×12 at 0.3510 0.1755 0.9266; neighbours 1 Mn at 1.70 Å, 1 Na at 2.32 Å, 4 Ba at 2.79–3.50 Å
O ×12 at 0.3528 0.1764 0.3299; neighbours 1 Ru at 1.87 Å, 1 Na at 2.22 Å, 4 Ba at 2.78–2.95 Å
O ×6 at 0.0253 0.5126 0.7500; neighbours 2 Ru at 2.05 Å, 4 Ba at 2.76–2.90 Å
O ×4 at 0.6667 0.3333 0.0043; neighbours 1 Mn at 1.67 Å, 4 Ba at 2.61–3.35 Å
Volume 429.7 Å³ per formula unit, formation energy -66.31 eV per formula unit
Same arrangement of atoms: Na2Ba6Ru2V2O17, Na2Ba6Ru2P2O17, Na2Ba6Ru2As2O17

---

Cr2O3
Space group P1 (No. 1), 80 atoms in the conventional cell
Cell: a = 8.776 Å, b = 9.474 Å, c = 10.092 Å, α = 89.97 °, β = 83.46 °, γ = 85.70 °
Cr: neighbours 4 to 6 O at 1.75–2.50 Å, 0 to 1 Cr at 2.50 Å
O: neighbours 3 to 5 Cr at 1.75–2.50 Å
Volume 52.0 Å³ per formula unit, formation energy -10.13 eV per formula unit

---

Rh2OsN10Cl10
Space group P-1 (No. 2), 23 atoms in the conventional cell
Cell: a = 6.287 Å, b = 6.620 Å, c = 10.465 Å, α = 92.13 °, β = 98.20 °, γ = 93.37 °
Os ×1 at 0.0000 0.0000 0.5000; neighbours 6 Cl at 2.30–2.35 Å
Rh ×2 at 0.6604 0.7349 0.7480; neighbours 5 N at 1.86–2.24 Å, 5 Cl at 2.62–3.05 Å
N ×2 at 0.7380 0.6050 0.6027; neighbours 1 Cl at 1.75 Å, 1 Rh at 1.86 Å
N ×2 at 0.4359 0.8948 0.6779; neighbours 1 Cl at 1.68 Å, 1 Rh at 1.89 Å
N ×2 at 0.9243 0.5953 0.8670; neighbours 1 Cl at 1.53 Å, 1 Rh at 2.20 Å
N ×2 at 0.7373 0.9018 0.9406; neighbours 1 Cl at 1.53 Å, 1 Rh at 2.24 Å
N ×2 at 0.4551 0.5527 0.8009; neighbours 1 Cl at 1.66 Å, 1 Rh at 1.87 Å
Cl ×2 at 0.7168 0.7471 0.4641; neighbours 1 N at 1.75 Å, 1 Os at 2.35 Å, 1 Rh at 3.05 Å
Cl ×2 at 0.9129 0.0487 0.7097; neighbours 1 Os at 2.35 Å, 1 Rh at 2.62 Å
Cl ×2 at 0.7672 0.2345 0.4187; neighbours 1 N at 1.68 Å, 1 Os at 2.30 Å, 1 Rh at 3.01 Å
Cl ×2 at 0.9101 0.7512 0.9767; neighbours 2 N at 1.53 Å, 1 Rh at 2.66 Å
Cl ×2 at 0.5333 0.3340 0.8577; neighbours 1 N at 1.66 Å, 1 Rh at 3.04 Å
Volume 429.8 Å³ per formula unit, formation energy 27.94 eV per formula unit

* * *

Crystal structure

### Cu11PdN4
Space group P4/mmm (No. 123), 16 atoms in the conventional cell
Cell: a = 7.591 Å, c = 3.891 Å
Cu ×1 at 0.5000 0.5000 0.5000
Cu ×4 at 0.2499 0.5000 0.0000
Cu ×2 at 0.0000 0.5000 0.5000
Cu ×4 at 0.2504 0.0000 0.0000
Pd ×1 at 0.0000 0.0000 0.5000
N ×1 at 0.0000 0.0000 0.0000
N ×1 at 0.5000 0.5000 0.0000
N ×2 at 0.0000 0.5000 0.0000
Volume 224.2 Å³ per formula unit, formation energy 4.64 eV per formula unit